Relaxed crystal structure (computed, machine-learned potential, ±0.05 eV/atom)

Ce2Co12P7
Space group P-6 (No. 174), 21 atoms in the conventional cell
Cell: a = 9.028 Å, c = 3.622 Å
Ce ×1 at 0.3333 0.6667 0.0000
Ce ×1 at 0.0000 0.0000 0.5000
Co ×3 at 0.7279 0.9591 0.0000
Co ×3 at 0.9395 0.4539 0.0000
Co ×3 at 0.1006 0.3865 0.5000
Co ×3 at 0.7684 0.2073 0.5000
P ×3 at 0.9601 0.2240 0.0000
P ×3 at 0.0657 0.6253 0.5000
P ×1 at 0.6667 0.3333 0.0000
Volume 255.7 Å³ per formula unit, formation energy -0.798 eV/atom